Solid-state reactions, energies at 0 K (calculated, from a machine-learned potential)

Li2S + 2 AgBr -> 2 LiBr + Ag2S
Formation energies (kJ/mol): Li2S -447.1; AgBr -93.9; LiBr -344.7; Ag2S -29.8.
ΔE = 2×(-344.7) + 1×(-29.8) − 1×(-447.1) − 2×(-93.9) ≈ -84 ± 15 kJ/mol

2 NaF + MgSe -> Na2Se + MgF2
Formation energies (kJ/mol): NaF -576; MgSe -294; Na2Se -367; MgF2 -1127.
ΔE = 1×(-367) + 1×(-1127) − 2×(-576) − 1×(-294) = -48 ± 17 kJ/mol

2 RbBr + Cs2Te -> Rb2Te + 2 CsBr
Formation energies (kJ/mol): RbBr -388.6; Cs2Te -354.6; Rb2Te -339.5; CsBr -400.1.
ΔE = 1×(-339.5) + 2×(-400.1) − 2×(-388.6) − 1×(-354.6) ≈ -8 ± 20 kJ/mol

3 MgSe + 2 ScI3 -> 3 MgI2 + Sc2Se3
Formation energies (kJ/mol): MgSe -293.7; ScI3 -501.3; MgI2 -367.5; Sc2Se3 -950.3.
ΔE = 3×(-367.5) + 1×(-950.3) − 3×(-293.7) − 2×(-501.3) ≈ -169 ± 40 kJ/mol

---

Ga2Te3 + Y2Se3 -> Ga2Se3 + Y2Te3   0.90 ± 0.3 eV
3 BeCl2 + Nd2S3 -> 3 BeS + 2 NdCl3   -1.84 ± 0.3 eV
4 KF + HfBr4 -> 4 KBr + HfF4   -5.26 ± 0.09 eV
3 Rb2S + Gd2Se3 -> 3 Rb2Se + Gd2S3   -1.49 ± 0.4 eV
3 Cs2S + 2 GaCl3 -> 6 CsCl + Ga2S3   -9.89 ± 0.4 eV
3 CdO + Y2S3 -> 3 CdS + Y2O3   -4.58 ± 0.3 eV
Ca3N2 + 2 GdCl3 -> 3 CaCl2 + 2 GdN   -6.62 ± 0.4 eV
2 La2Se3 + 3 ZrS2 -> 2 La2S3 + 3 ZrSe2   0.12 ± 0.6 eV
6 CdS + Hf3N4 -> 2 Cd3N2 + 3 HfS2   10.67 ± 0.6 eV
Nd2S3 + 2 GdCl3 -> 2 NdCl3 + Gd2S3   -0.32 ± 0.3 eV